## Crystal structures (calculated, machine-learned potential, ±1.2 kcal/mol per atom)

NaMoP2O7
Space group P2_1/c (No. 14), 44 atoms in the conventional cell
Cell: a = 7.412 Å, b = 8.037 Å, c = 9.753 Å, β = 112.05 °
Na ×4 at 0.2847 0.9837 0.7854; neighbours 6 O at 2.42–2.59 Å
Mo ×4 at 0.2569 0.5047 0.7485; neighbours 6 O at 2.04–2.13 Å
P ×4 at 0.6715 0.7188 0.9580; neighbours 4 O at 1.50–1.61 Å
P ×4 at 0.0747 0.7520 0.9602; neighbours 4 O at 1.49–1.60 Å
O ×4 at 0.8726 0.6661 0.9436; neighbours 2 P at 1.60 Å, 1 Na at 2.56 Å
O ×4 at 0.3743 0.3954 0.6013; neighbours 1 P at 1.52 Å, 1 Mo at 2.13 Å, 1 Na at 2.45 Å
O ×4 at 0.1907 0.7238 0.6238; neighbours 1 P at 1.51 Å, 1 Mo at 2.09 Å, 1 Na at 2.55 Å
O ×4 at 0.9729 0.4134 0.6278; neighbours 1 P at 1.52 Å, 1 Mo at 2.12 Å, 1 Na at 2.43 Å
O ×4 at 0.5384 0.9109 0.3602; neighbours 1 P at 1.50 Å, 1 Mo at 2.07 Å, 1 Na at 2.42 Å
O ×4 at 0.3062 0.2141 0.3812; neighbours 1 P at 1.51 Å, 1 Mo at 2.13 Å, 1 Na at 2.59 Å
O ×4 at 0.1688 0.8747 0.3970; neighbours 1 P at 1.49 Å, 1 Mo at 2.04 Å
Volume 134.6 Å³ per formula unit, formation energy -599 kcal/mol

Sc6Ni7Al16
Space group Fm-3m (No. 225), 116 atoms in the conventional cell
Cell: a = 12.049 Å
Sc ×24 at 0.0000 0.0000 0.1961; neighbours 8 Al at 2.86–3.01 Å, 5 Ni at 3.08–3.66 Å, 4 Sc at 3.34 Å
Al ×32 at 0.1191 0.1191 0.3809; neighbours 4 Ni at 2.49–2.65 Å, 6 Al at 2.71–2.87 Å, 3 Sc at 3.01 Å
Al ×32 at 0.3337 0.3337 0.1663; neighbours 3 Ni at 2.46 Å, 6 Al at 2.71–2.85 Å, 3 Sc at 2.86 Å
Ni ×4 at 0.5000 0.0000 0.0000; neighbours 8 Al at 2.49 Å, 6 Sc at 3.66 Å
Ni ×24 at 0.2500 0.2500 0.5000; neighbours 8 Al at 2.46–2.65 Å, 4 Sc at 3.08 Å
Volume 437.3 Å³ per formula unit, formation energy -412 kcal/mol

CsH3PO3F
Space group P2_1/c (No. 14), 36 atoms in the conventional cell
Cell: a = 5.599 Å, b = 4.806 Å, c = 18.180 Å, β = 91.59 °
Cs ×4 at 0.7185 0.1659 0.4124; neighbours 4 F at 3.00–3.20 Å, 7 O at 3.19–3.71 Å, 1 H at 3.39 Å
P ×4 at 0.2052 0.7183 0.3256; neighbours 1 H at 1.40 Å, 3 O at 1.50–1.58 Å
H ×4 at 0.8172 0.5889 0.2420; neighbours 1 O at 1.00 Å
H ×4 at 0.7477 0.9588 0.0544; neighbours 1 F at 1.01 Å
H ×4 at 0.3227 0.5655 0.2723; neighbours 1 P at 1.40 Å, 1 Cs at 3.39 Å
O ×4 at 0.0575 0.1579 0.1808; neighbours 1 P at 1.50 Å, 2 Cs at 3.19–3.24 Å
O ×4 at 0.6735 0.3321 0.6006; neighbours 1 P at 1.51 Å, 3 Cs at 3.25–3.53 Å
O ×4 at 0.2616 0.0312 0.3059; neighbours 1 H at 1.00 Å, 1 P at 1.58 Å, 2 Cs at 3.23–3.71 Å
F ×4 at 0.2129 0.1927 0.9815; neighbours 1 H at 1.01 Å, 4 Cs at 3.00–3.20 Å
Volume 122.3 Å³ per formula unit, formation energy -381 kcal/mol

Na4MgCr2O8
Space group Pm (No. 6), 15 atoms in the conventional cell
Cell: a = 5.721 Å, b = 6.389 Å, c = 5.788 Å, β = 112.64 °
Na ×1 at 0.2122 0.5000 0.8677; neighbours 4 O at 2.13–2.50 Å
Na ×1 at 0.0362 0.0000 0.3607; neighbours 5 O at 2.22–2.45 Å
Na ×2 at 0.5017 0.2521 0.4804; neighbours 6 O at 2.36–2.51 Å
Mg ×1 at 0.5442 0.0000 0.9605; neighbours 6 O at 1.96–2.22 Å
Cr ×1 at 0.8375 0.5000 0.1120; neighbours 4 O at 1.64–1.68 Å
Cr ×1 at 0.0855 0.0000 0.8463; neighbours 4 O at 1.76–1.77 Å
O ×2 at 0.2296 0.8057 0.7263; neighbours 1 Cr at 1.77 Å, 3 Na at 2.13–2.51 Å, 1 Mg at 2.18 Å
O ×2 at 0.7224 0.2793 0.1880; neighbours 1 Cr at 1.68 Å, 1 Mg at 2.22 Å, 2 Na at 2.45–2.48 Å
O ×1 at 0.7552 0.5000 0.8080; neighbours 1 Cr at 1.64 Å, 3 Na at 2.47–2.50 Å
O ×1 at 0.3004 0.0000 0.1636; neighbours 1 Cr at 1.77 Å, 1 Mg at 2.14 Å, 3 Na at 2.22–2.38 Å
O ×1 at 0.1489 0.5000 0.2449; neighbours 1 Cr at 1.65 Å, 3 Na at 2.35–2.51 Å
O ×1 at 0.7558 0.0000 0.7637; neighbours 1 Cr at 1.76 Å, 1 Mg at 1.96 Å, 2 Na at 2.36 Å
Volume 195.3 Å³ per formula unit, formation energy -693 kcal/mol

Fe2C2O7
Space group C2/c (No. 15), 44 atoms in the conventional cell
Cell: a = 4.872 Å, b = 8.651 Å, c = 12.760 Å, β = 92.37 °
Fe ×8 at 0.0482 0.4137 0.8831; neighbours 5 O at 1.77–2.25 Å
C ×8 at 0.5649 0.2389 0.9048; neighbours 3 O at 1.25–1.31 Å
O ×8 at 0.5565 0.1173 0.5580; neighbours 1 C at 1.31 Å, 2 Fe at 1.99–2.25 Å
O ×8 at 0.0631 0.1376 0.1129; neighbours 1 C at 1.25 Å, 1 Fe at 1.94 Å
O ×8 at 0.8208 0.2286 0.8895; neighbours 1 C at 1.27 Å, 1 Fe at 1.95 Å
O ×4 at 0.5000 0.0312 0.2500; neighbours 2 Fe at 1.77 Å
Volume 134.3 Å³ per formula unit, formation energy -376 kcal/mol

Rb4Mo21Se24
Space group R-3 (No. 148), 294 atoms in the conventional cell
Cell: a = 9.471 Å, c = 87.488 Å
Rb ×6 at 0.0000 0.0000 0.6572; neighbours 10 Se at 3.48–3.80 Å
Rb ×6 at 0.3333 0.6667 0.5596; neighbours 11 Se at 3.51–3.96 Å
Rb ×6 at 0.0000 0.0000 0.5329; neighbours 9 Se at 3.50–3.78 Å
Rb ×6 at 0.0000 0.0000 0.5868; neighbours 9 Se at 3.50–3.79 Å
Mo ×18 at 0.3546 0.5182 0.4917; neighbours 5 Se at 2.52–2.68 Å, 4 Mo at 2.63–2.77 Å
Mo ×18 at 0.1639 0.6459 0.6278; neighbours 5 Se at 2.52–2.67 Å, 4 Mo at 2.63–2.80 Å
Mo ×18 at 0.4970 0.3187 0.3458; neighbours 4 Se at 2.56–2.68 Å, 6 Mo at 2.67–2.80 Å
Mo ×18 at 0.3522 0.5142 0.4402; neighbours 4 Se at 2.61–2.69 Å, 6 Mo at 2.67–2.71 Å
Mo ×18 at 0.6838 0.1804 0.5852; neighbours 4 Se at 2.56–2.67 Å, 6 Mo at 2.66–2.77 Å
Mo ×18 at 0.5180 0.1630 0.6113; neighbours 5 Se at 2.52–2.68 Å, 4 Mo at 2.63–2.77 Å
Mo ×18 at 0.8196 0.5033 0.5345; neighbours 4 Se at 2.56–2.67 Å, 6 Mo at 2.66–2.77 Å
Se ×18 at 0.2935 0.9646 0.4402; neighbours 4 Mo at 2.61–2.67 Å, 3 Rb at 3.51–3.79 Å
Se ×6 at 0.3333 0.6667 0.3658; neighbours 3 Mo at 2.52 Å, 1 Rb at 3.66 Å
Se ×18 at 0.9597 0.6685 0.3699; neighbours 4 Mo at 2.56–2.63 Å, 1 Rb at 3.80 Å
Se ×18 at 0.0410 0.3314 0.3908; neighbours 4 Mo at 2.56–2.62 Å, 1 Rb at 3.55 Å
Se ×18 at 0.0012 0.6314 0.4143; neighbours 4 Mo at 2.58–2.69 Å, 2 Rb at 3.50–3.78 Å
Se ×18 at 0.6686 0.7095 0.4895; neighbours 4 Mo at 2.56–2.63 Å, 1 Rb at 3.55 Å
Se ×18 at 0.6327 0.9963 0.6532; neighbours 4 Mo at 2.58–2.68 Å, 2 Rb at 3.48–3.64 Å
Se ×18 at 0.0012 0.6315 0.4661; neighbours 4 Mo at 2.58–2.69 Å, 2 Rb at 3.50–3.75 Å
Se ×6 at 0.6667 0.3333 0.4854; neighbours 3 Mo at 2.52 Å, 1 Rb at 3.93 Å
Se ×6 at 0.6667 0.3333 0.3952; neighbours 3 Mo at 2.52 Å, 1 Rb at 3.96 Å
Volume 1132.7 Å³ per formula unit, formation energy -796 kcal/mol

BCl
Space group P4_2/nmc (No. 137), 16 atoms in the conventional cell, origin choice 2
Cell: a = 7.981 Å, c = 5.248 Å
B ×8 at 0.1446 0.7500 0.1362; neighbours 3 B at 1.68 Å, 1 Cl at 1.72 Å
Cl ×8 at 0.2500 0.0295 0.5576; neighbours 1 B at 1.72 Å
Volume 41.8 Å³ per formula unit, formation energy -20 kcal/mol

K2Bi8Se13
Space group C2/m (No. 12), 46 atoms in the conventional cell
Cell: a = 27.109 Å, b = 4.147 Å, c = 12.014 Å, β = 91.99 °
K ×4 at 0.5861 0.0000 0.0517; neighbours 7 Se at 3.27–3.44 Å
Bi ×4 at 0.5596 0.0000 0.3809; neighbours 6 Se at 2.86–3.02 Å
Bi ×4 at 0.7816 0.5000 0.1342; neighbours 7 Se at 2.70–3.52 Å
Bi ×4 at 0.5749 0.5000 0.7073; neighbours 6 Se at 2.73–3.16 Å
Bi ×4 at 0.6891 0.5000 0.4535; neighbours 6 Se at 2.86–3.01 Å
Se ×4 at 0.8593 0.0000 0.1149; neighbours 3 Bi at 2.73–2.97 Å, 2 K at 3.27 Å
Se ×2 at 0.0000 0.0000 0.5000; neighbours 6 Bi at 3.02–3.16 Å
Se ×4 at 0.7915 0.5000 0.9111; neighbours 3 Bi at 2.70–2.91 Å, 1 K at 3.33 Å
Se ×4 at 0.6307 0.0000 0.5725; neighbours 5 Bi at 2.95–3.06 Å
Se ×4 at 0.7542 0.5000 0.6459; neighbours 5 Bi at 2.86–3.52 Å
Se ×4 at 0.5182 0.0000 0.8041; neighbours 3 Bi at 2.85–3.01 Å, 2 K at 3.37–3.44 Å
Se ×4 at 0.6111 0.5000 0.2691; neighbours 3 Bi at 2.86–3.01 Å, 2 K at 3.39 Å
Volume 675.0 Å³ per formula unit, formation energy -255 kcal/mol